## Crystal structures (computed, ±5 kJ/mol per atom)

Hf2Ni2Sn
Space group P4_2/mnm (No. 136), 20 atoms in the conventional cell
Cell: a = 6.997 Å, c = 6.743 Å
Hf ×4 at 0.6808 0.6808 0.0000; neighbours 6 Ni at 2.63–2.70 Å, 4 Sn at 3.07 Å, 7 Hf at 3.38–3.87 Å
Hf ×4 at 0.1538 0.8462 0.0000; neighbours 6 Ni at 2.62–2.74 Å, 7 Hf at 3.04–3.87 Å, 4 Sn at 3.14 Å
Ni ×8 at 0.8733 0.8733 0.2831; neighbours 2 Ni at 2.51–2.93 Å, 6 Hf at 2.62–2.74 Å, 2 Sn at 2.77 Å
Sn ×4 at 0.0000 0.5000 0.2500; neighbours 4 Ni at 2.77 Å, 8 Hf at 3.07–3.14 Å, 2 Sn at 3.37 Å
Volume 82.5 Å³ per formula unit, formation energy -312 kJ/mol
Same arrangement of atoms: Sc2Au2In, Zr2Pd2In, Zr2Au2In, Hf2Pd2In

---

Sr3Ca5Mn5Ti3O24
Space group P1 (No. 1), 40 atoms in the conventional cell
Cell: a = 7.561 Å, b = 7.564 Å, c = 7.566 Å, α = 90.01 °, β = 90.13 °, γ = 90.17 °
Sr ×1 at 0.7532 0.7617 0.7575; neighbours 12 O at 2.46–3.10 Å
Sr ×1 at 0.2453 0.7422 0.7421; neighbours 12 O at 2.45–3.07 Å
Sr ×1 at 0.2455 0.7426 0.2423; neighbours 12 O at 2.44–3.00 Å
Ca ×1 at 0.7544 0.2593 0.7709; neighbours 11 O at 2.38–3.12 Å
Ca ×1 at 0.2461 0.2398 0.7361; neighbours 12 O at 2.36–3.12 Å
Ca ×1 at 0.7544 0.7643 0.2609; neighbours 12 O at 2.36–3.05 Å
Ca ×1 at 0.7541 0.2634 0.2615; neighbours 12 O at 2.37–3.03 Å
Ca ×1 at 0.2476 0.2310 0.2380; neighbours 11 O at 2.38–3.14 Å
Ti ×1 at 0.5018 0.4983 0.0033; neighbours 6 O at 1.90–1.97 Å
Ti ×1 at 0.5012 0.0037 0.4985; neighbours 6 O at 1.90–1.95 Å
Ti ×1 at 0.5004 0.4967 0.5000; neighbours 6 O at 1.90–1.95 Å
Mn ×1 at 0.9989 0.0027 0.0017; neighbours 6 O at 1.88–1.94 Å
Mn ×1 at 0.5019 0.0023 0.0015; neighbours 6 O at 1.86–1.94 Å
Mn ×1 at 0.9990 0.4968 0.0028; neighbours 6 O at 1.87–1.94 Å
Mn ×1 at 0.9991 0.0044 0.4984; neighbours 6 O at 1.87–1.93 Å
Mn ×1 at 0.9988 0.4962 0.4997; neighbours 6 O at 1.88–1.94 Å
O ×1 at 0.9741 0.0352 0.7486; neighbours 2 Mn at 1.92–1.94 Å, 2 Ca at 2.38–2.57 Å, 2 Sr at 2.66–3.02 Å
O ×1 at 0.5248 0.0375 0.7525; neighbours 1 Mn at 1.91 Å, 1 Ti at 1.95 Å, 2 Ca at 2.41–2.61 Å, 2 Sr at 2.71–3.07 Å
O ×1 at 0.0321 0.4659 0.7512; neighbours 2 Mn at 1.93 Å, 2 Ca at 2.36–2.62 Å, 2 Sr at 2.64–3.08 Å
O ×1 at 0.4720 0.4636 0.7509; neighbours 2 Ti at 1.93 Å, 2 Ca at 2.40–2.64 Å, 2 Sr at 2.72–3.10 Å
O ×1 at 0.0248 0.9780 0.2480; neighbours 2 Mn at 1.88–1.92 Å, 1 Sr at 2.44 Å, 3 Ca at 2.55–2.98 Å
O ×1 at 0.4790 0.9710 0.2444; neighbours 1 Mn at 1.86 Å, 1 Ti at 1.94 Å, 1 Sr at 2.47 Å, 3 Ca at 2.61–3.03 Å
O ×1 at 0.9577 0.5264 0.2505; neighbours 2 Mn at 1.91 Å, 3 Ca at 2.37–3.14 Å, 1 Sr at 2.72 Å
O ×1 at 0.5378 0.5323 0.2502; neighbours 2 Ti at 1.90–1.93 Å, 2 Ca at 2.40–2.61 Å, 1 Sr at 2.73 Å
O ×1 at 0.0231 0.7501 0.9772; neighbours 2 Mn at 1.93 Å, 3 Sr at 2.45–2.63 Å, 1 Ca at 2.96 Å
O ×1 at 0.4780 0.7529 0.9716; neighbours 1 Mn at 1.91 Å, 1 Ti at 1.95 Å, 3 Sr at 2.47–2.70 Å, 1 Ca at 3.02 Å
O ×1 at 0.9662 0.2489 0.0323; neighbours 2 Mn at 1.89 Å, 4 Ca at 2.37–3.09 Å
O ×1 at 0.5290 0.2454 0.0372; neighbours 1 Mn at 1.87 Å, 1 Ti at 1.94 Å, 4 Ca at 2.40–3.12 Å
O ×1 at 0.9754 0.7506 0.5184; neighbours 2 Mn at 1.93 Å, 3 Sr at 2.47–2.93 Å, 1 Ca at 2.57 Å
O ×1 at 0.5197 0.7509 0.5242; neighbours 2 Ti at 1.93 Å, 3 Sr at 2.49–2.97 Å, 1 Ca at 2.67 Å
O ×1 at 0.0291 0.2505 0.4635; neighbours 2 Mn at 1.89 Å, 4 Ca at 2.38–3.12 Å
O ×1 at 0.4756 0.2501 0.4585; neighbours 2 Ti at 1.90 Å, 3 Ca at 2.40–2.73 Å
O ×1 at 0.7509 0.9694 0.0260; neighbours 2 Mn at 1.90 Å, 3 Ca at 2.36–2.92 Å, 1 Sr at 2.57 Å
O ×1 at 0.2489 0.0362 0.9760; neighbours 2 Mn at 1.92–1.94 Å, 2 Ca at 2.38–2.47 Å, 2 Sr at 2.84–3.00 Å
O ×1 at 0.7545 0.5134 0.9672; neighbours 1 Mn at 1.87 Å, 1 Ti at 1.93 Å, 3 Ca at 2.43–2.92 Å, 1 Sr at 2.46 Å
O ×1 at 0.2451 0.4723 0.0358; neighbours 1 Mn at 1.89 Å, 1 Ti at 1.97 Å, 2 Ca at 2.38–2.87 Å, 2 Sr at 2.57–3.02 Å
O ×1 at 0.7547 0.0235 0.4706; neighbours 1 Mn at 1.87 Å, 1 Ti at 1.93 Å, 3 Ca at 2.41–2.89 Å, 1 Sr at 2.94 Å
O ×1 at 0.2457 0.9872 0.5227; neighbours 1 Mn at 1.88 Å, 1 Ti at 1.94 Å, 2 Sr at 2.49–2.81 Å, 2 Ca at 2.50–2.84 Å
O ×1 at 0.7548 0.4654 0.5318; neighbours 1 Mn at 1.88 Å, 1 Ti at 1.95 Å, 3 Ca at 2.39–3.05 Å, 1 Sr at 2.82 Å
O ×1 at 0.2453 0.5177 0.4757; neighbours 1 Mn at 1.88 Å, 1 Ti at 1.94 Å, 2 Sr at 2.45–2.64 Å, 2 Ca at 2.82–2.88 Å
Volume 432.7 Å³ per formula unit, formation energy -11092 kJ/mol

---

Mg3Y2Zn3
Space group R3m (No. 160), 24 atoms in the conventional cell
Cell: a = 4.885 Å, c = 23.964 Å
Y ×3 at 0.6667 0.3333 0.3269; neighbours 5 Zn at 2.89–3.05 Å, 9 Mg at 3.06–3.60 Å, 3 Y at 4.65 Å
Y ×3 at 0.3333 0.6667 0.1726; neighbours 7 Zn at 2.93–3.08 Å, 7 Mg at 3.10–3.49 Å, 3 Y at 4.65 Å
Mg ×3 at 0.6667 0.3333 0.0868; neighbours 5 Zn at 2.86–2.96 Å, 3 Mg at 3.01 Å, 6 Y at 3.49–3.60 Å
Mg ×3 at 0.0000 0.0000 0.2477; neighbours 7 Zn at 2.99–3.05 Å, 1 Mg at 3.09 Å, 6 Y at 3.35–3.40 Å
Mg ×3 at 0.3333 0.6667 0.0433; neighbours 4 Mg at 3.01–3.09 Å, 4 Y at 3.06–3.10 Å
Zn ×3 at 0.6667 0.3333 0.2062; neighbours 4 Mg at 2.86–2.99 Å, 4 Y at 2.89–2.93 Å
Zn ×3 at 0.0000 0.0000 0.1208; neighbours 4 Mg at 2.94–3.04 Å, 4 Y at 3.05–3.08 Å
Zn ×3 at 0.3333 0.6667 0.2966; neighbours 4 Y at 2.91–2.97 Å, 4 Mg at 2.96–3.05 Å
Volume 165.1 Å³ per formula unit, formation energy -202 kJ/mol

---

Ti6O
Space group P-31c (No. 163), 14 atoms in the conventional cell
Cell: a = 5.108 Å, c = 9.476 Å
Ti ×12 at 0.6683 0.6635 0.3808; neighbours 1 O at 2.09 Å, 3 Ti at 2.83 Å
O ×2 at 0.6667 0.3333 0.2500; neighbours 6 Ti at 2.09 Å
Volume 107.1 Å³ per formula unit, formation energy -599 kJ/mol